Crystal structures (calculated, from a machine-learned potential, ±0.04 eV per atom)

### K2NiC2O10
Space group P2_1/c (No. 14), 30 atoms in the conventional cell
Cell: a = 6.815 Å, b = 5.747 Å, c = 11.032 Å, β = 97.79 °
K ×4 at 0.7661 0.8368 0.2860; neighbours 9 O at 2.70–3.14 Å
Ni ×2 at 0.5000 0.5000 0.5000; neighbours 6 O at 1.84 Å
C ×4 at 0.7231 0.3307 0.1039; neighbours 3 O at 1.22–1.35 Å
O ×4 at 0.8430 0.4319 0.1770; neighbours 1 C at 1.22 Å, 2 K at 2.70 Å
O ×4 at 0.5659 0.2499 0.4095; neighbours 1 O at 1.45 Å, 1 Ni at 1.84 Å, 2 K at 2.95–3.14 Å
O ×4 at 0.7512 0.8789 0.0118; neighbours 1 Ni at 1.84 Å, 2 K at 2.80–3.02 Å
O ×4 at 0.7346 0.3577 0.9833; neighbours 1 C at 1.35 Å, 1 O at 1.45 Å, 1 K at 2.83 Å
O ×4 at 0.5867 0.1906 0.1315; neighbours 1 C at 1.30 Å, 1 Ni at 1.85 Å, 2 K at 2.81 Å
Volume 214.0 Å³ per formula unit, formation energy -14.53 eV per formula unit

### K3NiCPO7
Space group Pmmn (No. 59), 26 atoms in the conventional cell, origin choice 2
Cell: a = 5.533 Å, b = 6.684 Å, c = 9.374 Å
K ×2 at 0.7500 0.2500 0.4319; neighbours 8 O at 2.67–3.54 Å
K ×4 at 0.2500 0.4889 0.2021; neighbours 9 O at 2.77–2.97 Å
Ni ×2 at 0.2500 0.2500 0.8449; neighbours 6 O at 2.02–2.11 Å
P ×2 at 0.7500 0.2500 0.0820; neighbours 4 O at 1.53 Å
C ×2 at 0.7500 0.7500 0.4192; neighbours 3 O at 1.27–1.30 Å
O ×2 at 0.2500 0.2500 0.4451; neighbours 1 C at 1.27 Å, 6 K at 2.77–3.54 Å
O ×4 at 0.5513 0.7500 0.3461; neighbours 1 C at 1.30 Å, 1 Ni at 2.10 Å, 3 K at 2.67–2.77 Å
O ×4 at 0.9779 0.2500 0.9889; neighbours 1 P at 1.53 Å, 1 Ni at 2.02 Å, 4 K at 2.80–2.97 Å
O ×4 at 0.7500 0.4361 0.1790; neighbours 1 P at 1.54 Å, 1 Ni at 2.11 Å, 3 K at 2.68–2.80 Å
Volume 173.3 Å³ per formula unit, formation energy -27.92 eV per formula unit

### K2NiC4S4O4
Space group P2_1/c (No. 14), 30 atoms in the conventional cell
Cell: a = 10.998 Å, b = 4.125 Å, c = 13.317 Å, β = 118.83 °
K ×4 at 0.1260 0.2959 0.1595; neighbours 5 O at 2.68–2.77 Å, 3 S at 3.33–3.51 Å
Ni ×2 at 0.5000 0.0000 0.0000; neighbours 4 S at 2.18 Å
C ×4 at 0.2303 0.8126 0.0080; neighbours 1 O at 1.24 Å, 1 C at 1.54 Å, 1 S at 1.70 Å
C ×4 at 0.2140 0.8535 0.3991; neighbours 1 O at 1.23 Å, 1 C at 1.54 Å, 1 S at 1.72 Å
S ×4 at 0.3438 0.7977 0.3641; neighbours 1 C at 1.72 Å, 1 Ni at 2.18 Å, 2 K at 3.33 Å
S ×4 at 0.3792 0.4771 0.5905; neighbours 1 C at 1.70 Å, 1 Ni at 2.18 Å, 1 K at 3.51 Å
O ×4 at 0.1091 0.0159 0.3415; neighbours 1 C at 1.23 Å, 2 K at 2.74–2.77 Å
O ×4 at 0.1335 0.7860 0.0301; neighbours 1 C at 1.24 Å, 3 K at 2.68–2.77 Å
Volume 264.6 Å³ per formula unit, formation energy -13.34 eV per formula unit

### KNpC2O6
Space group C2/m (No. 12), 20 atoms in the conventional cell
Cell: a = 11.078 Å, b = 7.052 Å, c = 4.375 Å, β = 108.87 °
K ×2 at 0.0000 0.5000 0.0000; neighbours 6 O at 2.75–2.78 Å
Np ×2 at 0.0000 0.0000 0.5000; neighbours 8 O at 1.81–2.67 Å
C ×4 at 0.7305 0.5000 0.3065; neighbours 2 O at 1.23–1.26 Å
O ×4 at 0.0000 0.7427 0.5000; neighbours 1 Np at 1.81 Å, 2 K at 2.78 Å
O ×4 at 0.6230 0.5000 0.0904; neighbours 1 C at 1.26 Å, 2 Np at 2.50–2.58 Å
O ×4 at 0.7508 0.5000 0.5996; neighbours 1 C at 1.23 Å, 1 Np at 2.67 Å, 1 K at 2.75 Å
Volume 161.7 Å³ per formula unit, formation energy -17.80 eV per formula unit